Crystal structures of Ni3Sb (computed, from a machine-learned potential, ±3 kJ/mol)

A) P6_3/mmc, 50.7 Å³ per formula unit, relative energy 5.7 kJ/mol; a = 5.250 Å, c = 4.248 Å
   Ni (0.675, 0.837, 0.250): 8 Ni at 2.56–2.69 Å, 4 Sb at 2.63 Å
   Sb (0.333, 0.667, 0.750): 12 Ni at 2.63 Å
B) Pm-3m, 50.7 Å³ per formula unit, relative energy 1.6 kJ/mol; a = 3.702 Å
   Ni (0.500, 0.000, 0.000): 4 Sb at 2.62 Å, 8 Ni at 2.62 Å
   Sb (0.500, 0.500, 0.500): 12 Ni at 2.62 Å
C) Pmmn, 50.6 Å³ per formula unit, relative energy 0.0 kJ/mol; a = 4.251 Å, b = 5.309 Å, c = 4.482 Å; origin choice 2
   Ni (0.750, 0.750, 0.684): 8 Ni at 2.57–2.64 Å, 4 Sb at 2.65–2.68 Å
   Ni (0.750, 1.000, 0.174): 8 Ni at 2.57–2.66 Å, 4 Sb at 2.58–2.63 Å
   Sb (0.250, 0.750, 0.320): 12 Ni at 2.58–2.68 Å

Relaxed crystal structures (±3 kJ/mol per atom)

### Li3Ni2SbO6
Space group C2/m (No. 12), 24 atoms in the conventional cell
Cell: a = 12.549 Å, b = 3.022 Å, c = 6.118 Å, β = 103.46 °
Li ×2 at 0.5000 0.5000 0.0000; neighbours 6 O at 1.99–2.28 Å
Li ×4 at 0.6764 0.0000 0.2996; neighbours 6 O at 2.04–2.42 Å
Ni ×4 at 0.6716 0.0000 0.8532; neighbours 6 O at 2.02–2.17 Å
Sb ×2 at 0.5000 0.5000 0.5000; neighbours 6 O at 1.92–2.03 Å
O ×4 at 0.6566 0.5000 0.5970; neighbours 1 Sb at 1.92 Å, 3 Li at 2.04–2.42 Å, 2 Ni at 2.15 Å
O ×4 at 0.8372 0.0000 0.9282; neighbours 3 Li at 1.99–2.04 Å, 3 Ni at 2.02–2.04 Å
O ×4 at 0.5046 0.0000 0.2816; neighbours 2 Sb at 2.03 Å, 3 Li at 2.13–2.28 Å, 1 Ni at 2.17 Å
Volume 112.8 Å³ per formula unit, formation energy -2023 kJ/mol

### Li2Ni3SbO8
Space group R-3 (No. 148), 42 atoms in the conventional cell
Cell: a = 5.768 Å, c = 14.621 Å
Li ×6 at 0.0000 0.0000 0.8721; neighbours 4 O at 1.92–2.11 Å
Ni ×9 at 0.0000 0.5000 0.0000; neighbours 6 O at 1.89–2.12 Å
Sb ×3 at 0.6667 0.3333 0.8333; neighbours 6 O at 1.98 Å
O ×6 at 0.0000 0.0000 0.7281; neighbours 3 Ni at 1.89 Å, 1 Li at 2.11 Å
O ×18 at 0.7930 0.1522 0.9179; neighbours 2 Ni at 1.89–2.12 Å, 1 Li at 1.92 Å, 1 Sb at 1.98 Å
Volume 140.4 Å³ per formula unit, formation energy -2053 kJ/mol
Same arrangement of atoms: Li2V3SbO8, Li2Mn3SbO8, Li2Ni3BiO8

### Li5Ni5Sb2O12
Space group P1 (No. 1), 24 atoms in the conventional cell
Cell: a = 5.133 Å, b = 5.157 Å, c = 9.901 Å, α = 94.03 °, β = 93.46 °, γ = 119.20 °
Li ×1 at 0.6825 0.8331 0.7390; neighbours 6 O at 2.03–2.28 Å
Li ×1 at 0.8638 0.6938 0.2636; neighbours 5 O at 2.01–2.24 Å
Li ×1 at 0.1899 0.3649 0.2645; neighbours 5 O at 2.03–2.25 Å
Li ×1 at 0.3249 0.1783 0.7400; neighbours 6 O at 2.07–2.31 Å
Li ×1 at 0.9337 0.1140 0.4909; neighbours 6 O at 2.02–2.32 Å
Ni ×1 at 0.0533 0.8810 0.9975; neighbours 6 O at 2.06–2.16 Å
Ni ×1 at 0.5082 0.0062 0.2536; neighbours 4 O at 2.06–2.12 Å
Ni ×1 at 0.9946 0.4882 0.7448; neighbours 6 O at 2.03–2.24 Å
Ni ×1 at 0.3850 0.5515 0.9976; neighbours 6 O at 2.06–2.14 Å
Ni ×1 at 0.6096 0.4416 0.5023; neighbours 6 O at 2.04–2.13 Å
Sb ×1 at 0.2784 0.7805 0.5057; neighbours 6 O at 1.95–2.00 Å
Sb ×1 at 0.7163 0.2142 0.9960; neighbours 6 O at 1.96–2.00 Å
O ×1 at 0.2523 0.0683 0.3904; neighbours 1 Sb at 1.99 Å, 2 Ni at 2.06–2.08 Å, 3 Li at 2.06–2.21 Å
O ×1 at 0.9856 0.7908 0.6277; neighbours 1 Sb at 2.00 Å, 2 Ni at 2.03–2.12 Å, 3 Li at 2.05–2.32 Å
O ×1 at 0.3693 0.8650 0.8837; neighbours 1 Sb at 2.00 Å, 3 Ni at 2.06–2.24 Å, 2 Li at 2.27–2.31 Å
O ×1 at 0.0567 0.5550 0.1055; neighbours 1 Sb at 1.96 Å, 2 Ni at 2.06 Å, 2 Li at 2.16 Å
O ×1 at 0.5584 0.7382 0.3888; neighbours 1 Sb at 1.98 Å, 2 Ni at 2.07–2.08 Å, 3 Li at 2.08–2.15 Å
O ×1 at 0.3116 0.4991 0.6256; neighbours 1 Sb at 2.00 Å, 3 Li at 2.03–2.25 Å, 2 Ni at 2.05–2.13 Å
O ×1 at 0.6959 0.5048 0.8783; neighbours 1 Sb at 2.00 Å, 3 Ni at 2.11–2.14 Å, 2 Li at 2.14–2.28 Å
O ×1 at 0.4203 0.2413 0.1065; neighbours 1 Sb at 1.98 Å, 3 Ni at 2.06–2.12 Å, 1 Li at 2.25 Å
O ×1 at 0.9380 0.4476 0.3933; neighbours 1 Sb at 1.95 Å, 3 Li at 2.01–2.03 Å, 1 Ni at 2.04 Å
O ×1 at 0.6193 0.1292 0.6209; neighbours 1 Sb at 2.00 Å, 3 Li at 2.07–2.15 Å, 2 Ni at 2.08–2.13 Å
O ×1 at 0.0092 0.1927 0.8771; neighbours 1 Sb at 2.00 Å, 3 Ni at 2.10–2.16 Å, 2 Li at 2.11–2.20 Å
O ×1 at 0.7434 0.9210 0.1067; neighbours 1 Sb at 1.98 Å, 3 Ni at 2.06–2.10 Å, 1 Li at 2.24 Å
Volume 226.9 Å³ per formula unit, formation energy -3899 kJ/mol

### Li3Ni2SbO6
Space group C2/m (No. 12), 24 atoms in the conventional cell
Cell: a = 5.153 Å, b = 8.918 Å, c = 5.106 Å, β = 109.70 °
Li ×4 at 0.5000 0.6751 0.0000; neighbours 6 O at 2.12–2.18 Å
Li ×2 at 0.5000 0.0000 0.0000; neighbours 6 O at 2.12–2.22 Å
Ni ×4 at 0.5000 0.8336 0.5000; neighbours 6 O at 2.07–2.09 Å
Sb ×2 at 0.0000 0.0000 0.5000; neighbours 6 O at 1.98 Å
O ×4 at 0.2423 0.0000 0.2715; neighbours 1 Sb at 1.98 Å, 2 Ni at 2.07 Å, 3 Li at 2.18–2.22 Å
O ×8 at 0.7635 0.1594 0.2670; neighbours 1 Sb at 1.99 Å, 2 Ni at 2.08 Å, 3 Li at 2.12–2.15 Å
Volume 110.5 Å³ per formula unit, formation energy -2158 kJ/mol

Relaxed crystal structure

### MgNi2Fe3SbP6O24
Space group P1 (No. 1), 37 atoms in the conventional cell
Cell: a = 8.351 Å, b = 8.446 Å, c = 8.474 Å, α = 61.75 °, β = 61.79 °, γ = 61.91 °
Mg ×1 at 0.7446 0.1390 0.3627; neighbours 6 O at 2.00–2.22 Å
Fe ×1 at 0.1519 0.1520 0.1427; neighbours 6 O at 1.95–2.30 Å
Fe ×1 at 0.3431 0.3641 0.3488; neighbours 6 O at 1.96–2.32 Å
Fe ×1 at 0.6457 0.6368 0.6459; neighbours 6 O at 1.92–2.04 Å
Ni ×1 at 0.0139 0.0014 0.9976; neighbours 6 O at 2.03–2.25 Å
Ni ×1 at 0.4918 0.5113 0.5019; neighbours 6 O at 2.06–2.20 Å
Sb ×1 at 0.8566 0.8531 0.8638; neighbours 6 O at 1.91–1.98 Å
P ×1 at 0.0427 0.7386 0.4595; neighbours 4 O at 1.50–1.57 Å
P ×1 at 0.4594 0.0408 0.7520; neighbours 4 O at 1.50–1.56 Å
P ×1 at 0.7458 0.4550 0.0466; neighbours 4 O at 1.48–1.55 Å
P ×1 at 0.2539 0.5489 0.9428; neighbours 4 O at 1.49–1.62 Å
P ×1 at 0.5595 0.9488 0.2573; neighbours 4 O at 1.48–1.60 Å
P ×1 at 0.9337 0.2472 0.5459; neighbours 4 O at 1.48–1.60 Å
O ×1 at 0.1090 0.2915 0.4899; neighbours 1 P at 1.48 Å, 1 Fe at 1.96 Å
O ×1 at 0.3173 0.5209 0.0940; neighbours 1 P at 1.49 Å, 1 Fe at 1.98 Å
O ×1 at 0.0169 0.9149 0.2811; neighbours 1 P at 1.56 Å, 1 Ni at 2.16 Å, 1 Mg at 2.22 Å, 1 Fe at 2.30 Å
O ×1 at 0.5595 0.0949 0.3138; neighbours 1 P at 1.52 Å, 1 Mg at 2.00 Å, 1 Fe at 2.19 Å
O ×1 at 0.9831 0.8157 0.6217; neighbours 1 P at 1.57 Å, 1 Sb at 1.92 Å
O ×1 at 0.2474 0.6070 0.4356; neighbours 1 P at 1.52 Å, 1 Ni at 2.06 Å, 1 Fe at 2.17 Å
O ×1 at 0.2611 0.0579 0.8982; neighbours 1 P at 1.52 Å, 1 Ni at 2.03 Å, 1 Fe at 2.20 Å
O ×1 at 0.4783 0.2266 0.5866; neighbours 1 P at 1.55 Å, 1 Ni at 2.20 Å, 1 Mg at 2.21 Å, 1 Fe at 2.32 Å
O ×1 at 0.1734 0.4065 0.9774; neighbours 1 P at 1.49 Å, 1 Fe at 1.97 Å
O ×1 at 0.6019 0.4312 0.2496; neighbours 1 P at 1.55 Å, 1 Mg at 2.12 Å, 1 Fe at 2.16 Å, 1 Ni at 2.19 Å
O ×1 at 0.0913 0.7555 0.9257; neighbours 1 P at 1.62 Å, 1 Sb at 1.96 Å, 1 Ni at 2.16 Å
O ×1 at 0.3941 0.0101 0.1959; neighbours 1 P at 1.48 Å, 1 Fe at 1.95 Å
O ×1 at 0.6037 0.9949 0.8475; neighbours 1 P at 1.56 Å, 1 Sb at 1.91 Å
O ×1 at 0.8973 0.2543 0.0684; neighbours 1 P at 1.55 Å, 1 Ni at 2.14 Å, 1 Mg at 2.16 Å, 1 Fe at 2.16 Å
O ×1 at 0.4029 0.5777 0.7432; neighbours 1 P at 1.54 Å, 1 Fe at 2.01 Å, 1 Ni at 2.07 Å
O ×1 at 0.8167 0.6114 0.0127; neighbours 1 P at 1.55 Å, 1 Sb at 1.92 Å
O ×1 at 0.5771 0.7509 0.4051; neighbours 1 P at 1.53 Å, 1 Fe at 2.04 Å, 1 Ni at 2.12 Å
O ×1 at 0.7604 0.9279 0.0891; neighbours 1 P at 1.60 Å, 1 Sb at 1.98 Å, 1 Ni at 2.17 Å
O ×1 at 0.7396 0.4029 0.5770; neighbours 1 P at 1.53 Å, 1 Fe at 2.01 Å, 1 Ni at 2.11 Å
O ×1 at 0.9383 0.1758 0.4087; neighbours 1 P at 1.52 Å, 1 Mg at 2.01 Å, 1 Fe at 2.14 Å
O ×1 at 0.5315 0.8852 0.6724; neighbours 1 P at 1.50 Å, 1 Fe at 1.93 Å
O ×1 at 0.9271 0.0861 0.7480; neighbours 1 P at 1.60 Å, 1 Sb at 1.97 Å, 1 Ni at 2.25 Å
O ×1 at 0.6760 0.5056 0.8920; neighbours 1 P at 1.48 Å, 1 Fe at 1.92 Å
O ×1 at 0.9036 0.6435 0.5128; neighbours 1 P at 1.50 Å, 1 Fe at 1.92 Å
Volume 439.8 Å³ per formula unit, formation energy -7778 kJ/mol

Relaxed crystal structures (±0.07 eV/atom)

### U2NiSb4
Space group P-4m2 (No. 115), 7 atoms in the conventional cell
Cell: a = 4.303 Å, c = 9.018 Å
U ×2; neighbours 2 Ni at 2.99 Å, 9 Sb at 3.14–3.38 Å, 4 U at 4.30 Å
Ni ×1; neighbours 4 Sb at 2.51 Å, 4 U at 2.99 Å
Sb ×1; neighbours 4 Sb at 3.04 Å, 4 U at 3.25 Å
Sb ×1; neighbours 4 Sb at 3.04 Å, 4 U at 3.25 Å
Sb ×2; neighbours 2 Ni at 2.51 Å, 5 U at 3.14–3.38 Å
Volume 167.0 Å³ per formula unit, formation energy -0.644 eV/atom
Same arrangement of atoms: La2CoSb4

### UNiSb2
Space group P4/nmm (No. 129), 8 atoms in the conventional cell
Cell: a = 4.305 Å, c = 9.226 Å
U ×2; neighbours 4 Ni at 3.07 Å, 9 Sb at 3.14–3.59 Å, 4 U at 4.31 Å
Ni ×2; neighbours 4 Sb at 2.57 Å, 4 Ni at 3.04 Å, 4 U at 3.07 Å
Sb ×2; neighbours 4 Sb at 3.04 Å, 4 U at 3.25 Å
Sb ×2; neighbours 4 Ni at 2.57 Å, 5 U at 3.14–3.59 Å
Volume 85.5 Å³ per formula unit, formation energy -0.609 eV/atom
Same arrangement of atoms: DyNiSb2, NdCoSb2, NdNiSb2, SmNiSb2

### V2NiSb2
Space group P-6m2 (No. 187), 5 atoms in the conventional cell
Cell: a = 4.261 Å, c = 5.469 Å
V ×2; neighbours 2 V at 2.65–2.82 Å, 6 Sb at 2.79–2.84 Å, 3 Ni at 2.84 Å
Ni ×1; neighbours 5 Sb at 2.46–2.73 Å, 6 V at 2.84 Å
Sb ×1; neighbours 2 Ni at 2.73 Å, 6 V at 2.79 Å
Sb ×1; neighbours 3 Ni at 2.46 Å, 6 V at 2.84 Å
Volume 86.0 Å³ per formula unit, formation energy -0.177 eV/atom

Crystal structures of MgNi2Sb4O12 (±12 kJ/mol)

1) Cm, 239.9 Å³ per formula unit, relative energy 112.4 kJ/mol
   Mg: 4 O at 1.86–1.96 Å
   Ni: 5 to 6 O at 2.00–2.30 Å
   Sb: 3 to 6 O at 1.90–2.10 Å
   O: 1 to 2 Sb at 1.90–2.10 Å, 0 to 1 Mg at 1.86–1.96 Å, 0 to 1 Ni at 2.00–2.30 Å

2) P2, 226.9 Å³ per formula unit, relative energy 50.3 kJ/mol
   Mg: 4 O at 1.96–2.03 Å
   Ni: 4 to 6 O at 1.94–2.14 Å
   Sb: 4 to 6 O at 1.95–2.14 Å
   O: 0 to 1 Ni at 1.94–2.14 Å, 1 to 2 Sb at 1.95–2.14 Å, 0 to 1 Mg at 1.96–2.03 Å

3) P1, 213.7 Å³ per formula unit, relative energy 0.0 kJ/mol
   Mg: 5 O at 2.01–2.11 Å
   Ni: 5 to 6 O at 1.97–2.20 Å
   Sb: 4 to 6 O at 1.89–2.24 Å
   O: 1 to 2 Sb at 1.89–2.24 Å, 0 to 1 Mg at 2.01–2.11 Å, 0 to 1 Ni at 1.97–2.20 Å

4) Cm, 245.9 Å³ per formula unit, relative energy 146.4 kJ/mol
   Mg: 4 O at 1.92–1.98 Å
   Ni: 4 to 5 O at 1.94–2.07 Å
   Sb: 3 to 6 O at 1.88–2.08 Å
   O: 1 to 2 Sb at 1.88–2.08 Å, 0 to 1 Ni at 1.94–2.07 Å, 0 to 1 Mg at 1.92–1.98 Å

Relaxed crystal structure (±0.03 eV per atom)

### MgNi2Fe3SbP6O24
Space group R3 (No. 146), 111 atoms in the conventional cell
Cell: a = 8.582 Å, c = 20.833 Å
Mg ×3 at 0.6667 0.3333 0.4589; neighbours 6 O at 2.01–2.09 Å
Fe ×3 at 0.6667 0.3333 0.5820; neighbours 6 O at 2.08 Å, 1 Fe at 2.49 Å
Fe ×3 at 0.6667 0.3333 0.7013; neighbours 6 O at 2.04–2.19 Å, 1 Fe at 2.49 Å
Fe ×3 at 0.6667 0.3333 0.9755; neighbours 6 O at 1.91–2.07 Å
Ni ×3 at 0.6667 0.3333 0.3291; neighbours 6 O at 2.09–2.22 Å
Ni ×3 at 0.6667 0.3333 0.8335; neighbours 6 O at 2.10–2.14 Å
Sb ×3 at 0.6667 0.3333 0.1817; neighbours 6 O at 1.90–1.99 Å
P ×9 at 0.2950 0.2953 0.7436; neighbours 4 O at 1.50–1.57 Å
P ×9 at 0.3372 0.9718 0.9105; neighbours 4 O at 1.52–1.59 Å
O ×9 at 0.4695 0.1263 0.6371; neighbours 1 P at 1.52 Å, 2 Fe at 2.08–2.19 Å
O ×9 at 0.3120 0.4779 0.7301; neighbours 1 P at 1.53 Å, 1 Mg at 2.01 Å, 1 Ni at 2.09 Å
O ×9 at 0.8368 0.5443 0.1372; neighbours 1 P at 1.57 Å, 1 Sb at 1.90 Å
O ×9 at 0.4744 0.3129 0.7636; neighbours 1 P at 1.53 Å, 1 Fe at 2.04 Å, 1 Ni at 2.14 Å
O ×9 at 0.3363 0.8597 0.8540; neighbours 1 P at 1.52 Å, 1 Fe at 2.08 Å, 1 Mg at 2.09 Å
O ×9 at 0.1649 0.9945 0.9145; neighbours 1 P at 1.59 Å, 1 Sb at 1.99 Å, 1 Ni at 2.22 Å
O ×9 at 0.4972 0.1609 0.9053; neighbours 1 P at 1.52 Å, 1 Fe at 2.07 Å, 1 Ni at 2.10 Å
O ×9 at 0.4937 0.3698 0.0204; neighbours 1 P at 1.50 Å, 1 Fe at 1.91 Å
Volume 442.9 Å³ per formula unit, formation energy -79.68 eV per formula unit
Same arrangement of atoms: MgCo2Fe3SbP6O24